Relaxed crystal structures (calculated, ±0.03 eV/atom)

### HgCr3F6
Space group P1 (No. 1), 10 atoms in the conventional cell
Cell: a = 3.211 Å, b = 5.803 Å, c = 9.560 Å, α = 79.71 °, β = 82.33 °, γ = 81.19 °
Cr ×1 at 0.2986 0.9200 0.5480; neighbours 4 F at 2.01–2.02 Å
Cr ×1 at 0.2203 0.4764 0.9333; neighbours 6 F at 1.96–2.33 Å
Cr ×1 at 0.7172 0.9855 0.9095; neighbours 6 F at 1.98–2.37 Å
Hg ×1 at 0.2841 0.3593 0.3182; neighbours 2 Hg at 3.21 Å
F ×1 at 0.2161 0.1304 0.0225; neighbours 3 Cr at 1.98–2.37 Å
F ×1 at 0.2283 0.8041 0.8142; neighbours 3 Cr at 2.01–2.37 Å
F ×1 at 0.8699 0.7658 0.4755; neighbours 2 Cr at 2.01 Å
F ×1 at 0.7249 0.0702 0.6269; neighbours 2 Cr at 2.02 Å
F ×1 at 0.7335 0.3344 0.8275; neighbours 3 Cr at 1.96–2.29 Å
F ×1 at 0.7069 0.6539 0.0245; neighbours 3 Cr at 1.99–2.33 Å
Volume 172.2 Å³ per formula unit, formation energy -2.242 eV/atom

### Ti2O3
Space group Pnma (No. 62), 20 atoms in the conventional cell
Cell: a = 7.782 Å, b = 2.829 Å, c = 8.099 Å
Ti ×4 at 0.0302 0.2500 0.1839; neighbours 7 O at 2.04–2.12 Å, 4 Ti at 2.83–2.89 Å
Ti ×4 at 0.1961 0.2500 0.5183; neighbours 8 O at 1.99–2.76 Å, 4 Ti at 2.83–2.89 Å
O ×4 at 0.9422 0.2500 0.6245; neighbours 5 Ti at 2.11–2.15 Å
O ×4 at 0.1210 0.2500 0.9465; neighbours 5 Ti at 2.05–2.12 Å
O ×4 at 0.7921 0.2500 0.3093; neighbours 5 Ti at 1.99–2.76 Å
Volume 44.6 Å³ per formula unit, formation energy -3.152 eV/atom

Relaxed crystal structures (±0.05 eV/atom)

### Pd3Bi
Space group Fm-3m (No. 225), 16 atoms in the conventional cell
Cell: a = 6.422 Å
Bi ×4 at 0.0000 0.0000 0.0000
Pd ×8 at 0.7500 0.2500 0.7500
Pd ×4 at 0.5000 0.0000 0.0000
Volume 66.2 Å³ per formula unit, formation energy -0.269 eV/atom

---

### Y4Ir9Si5
Space group P6_3/mmc (No. 194), 36 atoms in the conventional cell
Cell: a = 5.495 Å, c = 22.401 Å
Y ×4 at 0.6667 0.3333 0.0277
Y ×4 at 0.6667 0.3333 0.1738
Si ×2 at 0.0000 0.0000 0.5000
Si ×4 at 0.6667 0.3333 0.6679
Si ×4 at 0.0000 0.0000 0.6673
Ir ×12 at 0.3347 0.1673 0.5871
Ir ×6 at 0.3330 0.1665 0.7500
Volume 292.9 Å³ per formula unit, formation energy -0.949 eV/atom

---

### LiIO4
Space group P2_1/c (No. 14), 24 atoms in the conventional cell
Cell: a = 5.026 Å, b = 8.495 Å, c = 9.032 Å, β = 113.78 °
Li ×4 at 0.2866 0.4551 0.8390
I ×4 at 0.1344 0.7208 0.5448
O ×4 at 0.1997 0.2573 0.9412
O ×4 at 0.0739 0.8997 0.8744
O ×4 at 0.3900 0.6324 0.7217
O ×4 at 0.2837 0.9049 0.5247
Volume 88.2 Å³ per formula unit, formation energy -0.717 eV/atom

---

### Nd3Y3Fe10O24
Space group I4_132 (No. 214), 160 atoms in the conventional cell
Cell: a = 12.437 Å
Nd ×12 at 0.8750 0.0000 0.7500
Y ×12 at 0.6250 0.5000 0.7500
Fe ×24 at 0.8771 0.0000 0.2500
Fe ×16 at 0.7483 0.2517 0.7517
O ×48 at 0.0986 0.8073 0.2244
O ×48 at 0.3988 0.6961 0.2801
Volume 480.9 Å³ per formula unit, formation energy -2.574 eV/atom

---

### KH8B5O12
Space group Aea2 (No. 41), 104 atoms in the conventional cell
Cell: a = 11.004 Å, b = 11.104 Å, c = 8.938 Å
K ×4 at 0.0000 0.0000 0.4893
B ×4 at 0.0000 0.0000 0.8935
B ×8 at 0.1895 0.0946 0.8001
B ×8 at 0.2051 0.4453 0.4885
H ×8 at 0.9874 0.2546 0.2630
H ×8 at 0.9771 0.1426 0.1575
H ×8 at 0.1646 0.1718 0.2234
H ×8 at 0.2492 0.3157 0.6311
O ×8 at 0.0668 0.0849 0.7972
O ×8 at 0.0829 0.4307 0.4899
O ×8 at 0.2605 0.0269 0.8945
O ×8 at 0.2464 0.1743 0.7081
O ×8 at 0.2834 0.3844 0.5782
O ×8 at 0.0143 0.1718 0.2497
Volume 273.0 Å³ per formula unit, formation energy -1.992 eV/atom

---

### K34Zn20In85
Space group R-3m (No. 166), 417 atoms in the conventional cell
Cell: a = 18.298 Å, c = 39.598 Å
K ×18 at 0.9275 0.4638 0.5720
K ×6 at 0.6667 0.3333 0.6948
K ×18 at 0.4564 0.5436 0.6554
K ×36 at 0.7113 0.0790 0.7891
K ×6 at 0.6667 0.3333 0.0773
K ×18 at 0.4373 0.2187 0.9354
Zn ×18 at 0.7155 0.4311 0.1671
Zn ×18 at 0.3840 0.6160 0.7247
Zn ×6 at 0.6667 0.3333 0.4465
Zn ×18 at 0.8257 0.4128 0.4333
In ×18 at 0.5425 0.0850 0.0667
In ×18 at 0.7549 0.2451 0.8472
In ×36 at 0.2072 0.2430 0.8481
In ×36 at 0.0941 0.6340 0.7452
In ×36 at 0.3421 0.3129 0.7036
In ×18 at 0.0256 0.5128 0.8044
In ×18 at 0.7578 0.2422 0.5295
In ×36 at 0.6645 0.1572 0.6551
In ×18 at 0.4388 0.2194 0.7164
In ×18 at 0.7217 0.4434 0.7752
In ×3 at 0.0000 0.0000 0.0000
Volume 3827.4 Å³ per formula unit, formation energy -0.177 eV/atom